# Crystal structures (computed, ±1.2 kcal/mol per atom)

Ba4MgCu4O8
Space group P-1 (No. 2), 17 atoms in the conventional cell
Cell: a = 3.889 Å, b = 6.243 Å, c = 15.365 Å, α = 93.98 °, β = 91.46 °, γ = 106.54 °
Ba ×2 at 0.4298 0.9578 0.6983
Ba ×2 at 0.3281 0.6795 0.9197
Mg ×1 at 0.0000 0.0000 0.5000
Cu ×2 at 0.0237 0.0906 0.8818
Cu ×2 at 0.0280 0.4213 0.5703
O ×2 at 0.8485 0.7049 0.0284
O ×2 at 0.0855 0.7155 0.5496
O ×2 at 0.9825 0.8411 0.3852
O ×2 at 0.1098 0.1495 0.1988
Volume 356.3 Å³ per formula unit, formation energy -729 kcal/mol

Sr2AgPb
Space group Amm2 (No. 38), 8 atoms in the conventional cell
Cell: a = 5.039 Å, b = 4.222 Å, c = 12.319 Å
Sr ×2 at 0.5000 0.0000 0.8913
Sr ×2 at 0.0000 0.0000 0.6061
Ag ×2 at 0.5000 0.5000 0.6769
Pb ×2 at 0.0000 0.5000 0.8252
Volume 131.1 Å³ per formula unit, formation energy -41 kcal/mol


# Crystal structure (±0.7 kcal/mol per atom)

### BaMgCu3O4
Space group P2/m (No. 10), 9 atoms in the conventional cell
Cell: a = 6.648 Å, b = 3.177 Å, c = 6.918 Å, β = 115.28 °
Ba ×1 at 0.0000 0.5000 0.5000; neighbours 8 O at 2.67–2.78 Å
Mg ×1 at 0.0000 0.5000 0.0000; neighbours 4 O at 2.08 Å
Cu ×1 at 0.5000 0.0000 0.0000; neighbours 2 O at 1.80 Å, 2 Cu at 2.45 Å
Cu ×2 at 0.3858 0.0000 0.2935; neighbours 2 O at 1.79–1.83 Å, 1 Cu at 2.45 Å
O ×2 at 0.0860 0.0000 0.2146; neighbours 1 Cu at 1.83 Å, 2 Mg at 2.08 Å, 2 Ba at 2.78 Å
O ×2 at 0.6522 0.0000 0.2872; neighbours 2 Cu at 1.79 Å, 2 Ba at 2.67 Å
Volume 132.1 Å³ per formula unit, formation energy -311 kcal/mol


# Crystal structure (±3 kJ/mol per atom)

### Ba8Cu8O19
Space group P1 (No. 1), 35 atoms in the conventional cell
Cell: a = 5.675 Å, b = 9.256 Å, c = 9.739 Å, α = 91.80 °, β = 90.25 °, γ = 90.41 °
Ba ×1; neighbours 10 O at 2.67–3.17 Å
Ba ×1; neighbours 10 O at 2.79–3.07 Å
Ba ×1; neighbours 10 O at 2.75–2.92 Å
Ba ×1; neighbours 9 O at 2.62–2.88 Å
Ba ×1; neighbours 10 O at 2.74–3.19 Å
Ba ×1; neighbours 8 O at 2.63–2.91 Å
Ba ×1; neighbours 9 O at 2.66–2.93 Å
Ba ×1; neighbours 10 O at 2.72–3.12 Å
Cu ×1; neighbours 5 O at 1.81–2.22 Å
Cu ×1; neighbours 5 O at 1.80–2.18 Å
Cu ×1; neighbours 5 O at 1.81–2.23 Å
Cu ×1; neighbours 4 O at 1.79–1.90 Å
Cu ×1; neighbours 5 O at 1.82–2.22 Å
Cu ×1; neighbours 4 O at 1.88–2.04 Å
Cu ×1; neighbours 5 O at 1.90–2.15 Å
Cu ×1; neighbours 5 O at 1.81–2.16 Å
O ×1; neighbours 2 Cu at 1.80–2.16 Å, 4 Ba at 2.72–2.90 Å
O ×1; neighbours 2 Cu at 1.81–2.15 Å, 4 Ba at 2.79–2.92 Å
O ×1; neighbours 2 Cu at 1.85 Å, 4 Ba at 2.78–3.17 Å
O ×1; neighbours 2 Cu at 1.88–1.90 Å, 4 Ba at 2.77–2.87 Å
O ×1; neighbours 2 Cu at 1.79–2.22 Å, 4 Ba at 2.79–2.89 Å
O ×1; neighbours 2 Cu at 1.85–1.91 Å, 4 Ba at 2.74–2.94 Å
O ×1; neighbours 2 Cu at 1.81–2.18 Å, 4 Ba at 2.75–2.89 Å
O ×1; neighbours 2 Cu at 1.92 Å, 4 Ba at 2.74–2.90 Å
O ×1; neighbours 2 Cu at 1.90–1.93 Å, 4 Ba at 2.79–2.93 Å
O ×1; neighbours 2 Cu at 1.84–1.88 Å, 4 Ba at 2.89–3.19 Å
O ×1; neighbours 2 Cu at 1.82–2.23 Å, 4 Ba at 2.62–2.88 Å
O ×1; neighbours 2 Cu at 1.88 Å, 4 Ba at 2.81–3.16 Å
O ×1; neighbours 2 Cu at 1.90 Å, 4 Ba at 2.75–2.87 Å
O ×1; neighbours 2 Cu at 1.90 Å, 4 Ba at 2.63–3.12 Å
O ×1; neighbours 2 Cu at 1.81–2.22 Å, 4 Ba at 2.69–2.85 Å
O ×1; neighbours 2 Cu at 1.88–1.95 Å, 4 Ba at 2.70–2.95 Å
O ×1; neighbours 2 Cu at 1.91–2.04 Å, 4 Ba at 2.67–2.95 Å
O ×1; neighbours 2 Cu at 1.86–1.95 Å, 4 Ba at 2.78–2.99 Å
O ×1; neighbours 2 Cu at 1.92–2.02 Å, 4 Ba at 2.74–2.79 Å
Volume 511.3 Å³ per formula unit, formation energy -5987 kJ/mol


# Crystal structure (±0.03 eV per atom)

Ba4MgCu4O8
Space group P2/m (No. 10), 17 atoms in the conventional cell
Cell: a = 6.018 Å, b = 3.397 Å, c = 14.375 Å, β = 96.19 °
Ba ×2 at 0.9700 0.5000 0.8741; neighbours 8 O at 2.67–3.04 Å
Ba ×2 at 0.4224 0.5000 0.6947; neighbours 6 O at 2.63–2.82 Å
Mg ×1 at 0.0000 0.5000 0.5000; neighbours 4 O at 2.16 Å
Cu ×2 at 0.9300 0.0000 0.6629; neighbours 2 O at 1.81–1.84 Å
Cu ×2 at 0.4644 0.0000 0.9130; neighbours 3 O at 1.82–1.94 Å
O ×2 at 0.8597 0.0000 0.4210; neighbours 1 Cu at 1.84 Å, 2 Mg at 2.16 Å, 2 Ba at 2.82 Å
O ×2 at 0.7327 0.0000 0.9885; neighbours 2 Cu at 1.85–1.94 Å, 4 Ba at 2.85–3.04 Å
O ×2 at 0.7394 0.0000 0.1898; neighbours 1 Cu at 1.82 Å, 4 Ba at 2.63–2.67 Å
O ×2 at 0.2584 0.0000 0.2471; neighbours 1 Cu at 1.81 Å, 4 Ba at 2.63–2.70 Å
Volume 292.2 Å³ per formula unit, formation energy -32.40 eV per formula unit


# Polymorphs of Ba2MgCuO3 (±5 kJ/mol)

1) Amm2, 131.3 Å³ per formula unit, energy above the lowest 1.4 kJ/mol; a = 4.024 Å, b = 3.906 Å, c = 16.699 Å
   Ba (0.500, 0.500, 0.094): 5 O at 2.60–2.81 Å
   Ba (0.000, 0.000, 0.259): 7 O at 2.70–2.81 Å
   Mg (0.500, 0.500, 0.370): 3 O at 2.01 Å
   Cu (0.000, 0.000, 0.987): 2 O at 1.84–1.85 Å
   O (0.000, 0.500, 0.377): 1 Cu at 1.84 Å, 2 Mg at 2.02 Å, 2 Ba at 2.77 Å
   O (0.500, 0.500, 0.249): 1 Mg at 2.01 Å, 5 Ba at 2.60–2.81 Å
   O (0.000, 0.000, 0.098): 1 Cu at 1.85 Å, 5 Ba at 2.70–2.81 Å

2) Imm2, 118.4 Å³ per formula unit, energy above the lowest 121.7 kJ/mol; a = 3.490 Å, b = 3.664 Å, c = 18.511 Å
   Ba (0.500, 0.500, 0.110): 6 O at 2.68–2.94 Å
   Ba (0.000, 0.000, 0.388): 6 O at 2.70–2.91 Å
   Mg (0.000, 0.500, 0.251): 4 O at 2.07–2.15 Å
   Cu (0.500, 0.500, 0.499): 2 O at 1.83 Å
   O (0.000, 0.500, 0.000): 2 Cu at 1.83 Å, 4 Ba at 2.68–2.70 Å
   O (0.500, 0.500, 0.311): 2 Mg at 2.07 Å, 4 Ba at 2.91 Å
   O (0.000, 0.000, 0.190): 2 Mg at 2.15 Å, 4 Ba at 2.94 Å

3) Pmm2, 125.2 Å³ per formula unit, energy above the lowest 0.0 kJ/mol; a = 3.610 Å, b = 3.880 Å, c = 8.934 Å
   Ba (0.000, 0.000, 0.297): 7 O at 2.72–3.62 Å
   Ba (0.500, 0.500, 0.648): 5 O at 2.51–2.69 Å
   Mg (0.000, 0.000, 0.919): 3 O at 1.94–2.04 Å
   Cu (0.500, 0.500, 0.040): 2 O at 1.94 Å
   O (0.500, 0.000, 0.027): 2 Cu at 1.94 Å, 2 Mg at 2.04 Å, 2 Ba at 3.02 Å
   O (0.000, 0.000, 0.703): 1 Mg at 1.94 Å, 5 Ba at 2.69–3.62 Å
   O (0.500, 0.500, 0.366): 5 Ba at 2.51–2.72 Å


# Crystal structures (±5 kJ/mol per atom)

Ba8Cu16Y3LuO32
Space group Pmmm (No. 47), 60 atoms in the conventional cell
Cell: a = 3.825 Å, b = 3.845 Å, c = 54.182 Å
Ba ×2 at 0.5000 0.0000 0.5668; neighbours 10 O at 2.73–2.97 Å
Ba ×2 at 0.5000 0.5000 0.8172; neighbours 10 O at 2.73–2.96 Å
Ba ×2 at 0.5000 0.0000 0.0673; neighbours 10 O at 2.73–2.96 Å
Ba ×2 at 0.5000 0.5000 0.3174; neighbours 10 O at 2.73–2.97 Å
Y ×2 at 0.5000 0.5000 0.7499; neighbours 8 O at 2.38 Å
Y ×1 at 0.5000 0.0000 0.0000; neighbours 8 O at 2.38 Å
Lu ×1 at 0.5000 0.0000 0.5000; neighbours 8 O at 2.36 Å
Cu ×2 at 0.0000 0.5000 0.5299; neighbours 5 O at 1.93–2.30 Å
Cu ×2 at 0.0000 0.0000 0.7805; neighbours 5 O at 1.93–2.29 Å
Cu ×2 at 0.0000 0.5000 0.0306; neighbours 5 O at 1.93–2.29 Å
Cu ×2 at 0.0000 0.0000 0.2807; neighbours 5 O at 1.93–2.29 Å
Cu ×2 at 0.0000 0.5000 0.6061; neighbours 4 O at 1.83–1.93 Å
Cu ×2 at 0.0000 0.0000 0.8564; neighbours 4 O at 1.83–1.93 Å
Cu ×2 at 0.0000 0.5000 0.1065; neighbours 4 O at 1.83–1.93 Å
Cu ×2 at 0.0000 0.0000 0.3568; neighbours 4 O at 1.83–1.93 Å
O ×2 at 0.0000 0.0000 0.6087; neighbours 3 Cu at 1.87–1.93 Å, 2 Ba at 2.97 Å
O ×2 at 0.0000 0.5000 0.8590; neighbours 3 Cu at 1.87–1.93 Å, 2 Ba at 2.96 Å
O ×2 at 0.0000 0.0000 0.1090; neighbours 3 Cu at 1.87–1.93 Å, 2 Ba at 2.96 Å
O ×2 at 0.0000 0.5000 0.3593; neighbours 3 Cu at 1.87–1.93 Å, 2 Ba at 2.97 Å
O ×2 at 0.0000 0.5000 0.5724; neighbours 2 Cu at 1.83–2.30 Å, 4 Ba at 2.73 Å
O ×2 at 0.0000 0.0000 0.8227; neighbours 2 Cu at 1.83–2.29 Å, 4 Ba at 2.73 Å
O ×2 at 0.0000 0.5000 0.0728; neighbours 2 Cu at 1.83–2.29 Å, 4 Ba at 2.73 Å
O ×2 at 0.0000 0.0000 0.3230; neighbours 2 Cu at 1.83–2.29 Å, 4 Ba at 2.73 Å
O ×2 at 0.5000 0.5000 0.5255; neighbours 2 Cu at 1.93 Å, 2 Lu at 2.37 Å, 2 Ba at 2.95 Å
O ×2 at 0.5000 0.0000 0.7761; neighbours 2 Cu at 1.93 Å, 2 Y at 2.39 Å, 2 Ba at 2.94 Å
O ×2 at 0.5000 0.5000 0.0262; neighbours 2 Cu at 1.93 Å, 2 Y at 2.39 Å, 2 Ba at 2.94 Å
O ×2 at 0.5000 0.0000 0.2763; neighbours 2 Cu at 1.93 Å, 2 Y at 2.39 Å, 2 Ba at 2.94 Å
O ×2 at 0.0000 0.0000 0.5255; neighbours 2 Cu at 1.94 Å, 2 Lu at 2.36 Å, 2 Ba at 2.94 Å
O ×2 at 0.0000 0.5000 0.7760; neighbours 2 Cu at 1.94 Å, 2 Y at 2.38 Å, 2 Ba at 2.94 Å
O ×2 at 0.0000 0.0000 0.0262; neighbours 2 Cu at 1.94 Å, 2 Y at 2.38 Å, 2 Ba at 2.93 Å
O ×2 at 0.0000 0.5000 0.2763; neighbours 2 Cu at 1.94 Å, 2 Y at 2.38 Å, 2 Ba at 2.94 Å
Volume 796.9 Å³ per formula unit, formation energy -11255 kJ/mol

BaMg6Cu
Space group Amm2 (No. 38), 16 atoms in the conventional cell
Cell: a = 4.709 Å, b = 6.242 Å, c = 14.297 Å
Ba ×2 at 0.5000 0.0000 0.7163; neighbours 14 Mg at 3.39–4.41 Å, 2 Cu at 3.49 Å, 2 Ba at 4.71 Å
Mg ×4 at 0.0000 0.2447 0.5514; neighbours 1 Cu at 2.73 Å, 6 Mg at 2.95–3.19 Å, 2 Ba at 3.66 Å
Mg ×2 at 0.0000 0.5000 0.8050; neighbours 6 Mg at 3.33–3.51 Å, 2 Cu at 3.38 Å, 4 Ba at 4.11 Å
Mg ×4 at 0.5000 0.7501 0.9277; neighbours 2 Cu at 2.86 Å, 7 Mg at 2.95–3.33 Å, 2 Ba at 3.40–4.41 Å
Mg ×2 at 0.5000 0.5000 0.6233; neighbours 8 Mg at 3.02–3.51 Å, 2 Ba at 3.39 Å
Cu ×2 at 0.0000 0.0000 0.8967; neighbours 8 Mg at 2.73–3.38 Å, 2 Ba at 3.49 Å
Volume 210.1 Å³ per formula unit, formation energy 69 kJ/mol

BaMg14Cu
Space group P-6m2 (No. 187), 16 atoms in the conventional cell
Cell: a = 6.522 Å, c = 10.455 Å
Ba ×1 at 0.6667 0.3333 0.5000; neighbours 12 Mg at 3.26–3.43 Å
Mg ×3 at 0.6544 0.8272 0.0000; neighbours 10 Mg at 3.04–3.38 Å, 2 Cu at 3.26 Å
Mg ×3 at 0.6827 0.8413 0.5000; neighbours 10 Mg at 3.10–3.43 Å, 2 Ba at 3.26 Å
Mg ×6 at 0.8306 0.1694 0.2239; neighbours 1 Cu at 2.99 Å, 10 Mg at 3.04–3.43 Å, 1 Ba at 3.43 Å
Mg ×2 at 0.3333 0.6667 0.2616; neighbours 12 Mg at 3.18–3.29 Å
Cu ×1 at 0.6667 0.3333 0.0000; neighbours 12 Mg at 2.99–3.26 Å
Volume 385.2 Å³ per formula unit, formation energy 156 kJ/mol
Same arrangement of atoms: CaMg14Nb, CaMg14Zr, Mg14ZnSn, Mg14MnGa

BaMg14Cu
Space group Amm2 (No. 38), 32 atoms in the conventional cell
Cell: a = 10.429 Å, b = 6.209 Å, c = 11.949 Å
Ba ×2 at 0.5000 0.0000 0.6983; neighbours 2 Cu at 3.20 Å, 14 Mg at 3.29–4.06 Å
Mg ×2 at 0.0000 0.5000 0.6729; neighbours 12 Mg at 3.11–3.42 Å
Mg ×2 at 0.0000 0.0000 0.6669; neighbours 12 Mg at 3.11–3.42 Å
Mg ×4 at 0.5000 0.7457 0.4460; neighbours 1 Cu at 2.71 Å, 8 Mg at 3.05–3.47 Å, 2 Ba at 3.33–3.40 Å
Mg ×4 at 0.0000 0.7573 0.4201; neighbours 10 Mg at 3.01–3.42 Å
Mg ×8 at 0.2424 0.7470 0.5743; neighbours 9 Mg at 3.07–3.52 Å, 1 Cu at 3.17 Å, 1 Ba at 3.45 Å
Mg ×4 at 0.2849 0.0000 0.3114; neighbours 1 Cu at 3.09 Å, 7 Mg at 3.18–3.40 Å, 2 Ba at 4.06 Å
Mg ×4 at 0.2277 0.5000 0.3377; neighbours 11 Mg at 3.03–3.52 Å, 1 Ba at 3.29 Å
Cu ×2 at 0.5000 0.5000 0.6336; neighbours 8 Mg at 2.71–3.17 Å, 2 Ba at 3.20 Å
Volume 386.9 Å³ per formula unit, formation energy 123 kJ/mol